Crystal structure (calculated, ±5 kJ/mol per atom)

Fe3Mo3N
Space group Fd-3m (No. 227), 112 atoms in the conventional cell, origin choice 2
Cell: a = 11.071 Å
Fe ×16 at 0.0000 0.7500 0.7500; neighbours 6 Fe at 2.39 Å, 6 Mo at 2.79 Å
Fe ×32 at 0.2930 0.4570 0.9570; neighbours 6 Fe at 2.39–2.57 Å, 6 Mo at 2.65–2.78 Å
Mo ×48 at 0.8750 0.8750 0.1798; neighbours 2 N at 2.11 Å, 6 Fe at 2.65–2.79 Å
N ×16 at 0.5000 0.7500 0.7500; neighbours 6 Mo at 2.11 Å
Volume 84.8 Å³ per formula unit, formation energy -90 kJ/mol